# Relaxed crystal structures (computed, machine-learned potential, ±0.05 eV per atom)

### Li3Ni5OF11
Space group P1 (No. 1), 20 atoms in the conventional cell
Cell: a = 4.991 Å, b = 5.282 Å, c = 8.875 Å, α = 82.67 °, β = 77.88 °, γ = 64.16 °
Li ×1 at 0.5087 0.3787 0.5028; neighbours 6 F at 1.91–2.16 Å
Li ×1 at 0.7576 0.7566 0.7373; neighbours 6 F at 1.89–2.35 Å
Li ×1 at 0.2815 0.2372 0.2340; neighbours 1 O at 1.89 Å, 5 F at 1.93–2.36 Å
Ni ×1 at 0.4605 0.3563 0.8489; neighbours 1 O at 1.92 Å, 5 F at 2.00–2.16 Å
Ni ×1 at 0.9614 0.8939 0.0030; neighbours 1 O at 1.93 Å, 5 F at 2.00–2.08 Å
Ni ×1 at 0.9632 0.8559 0.3500; neighbours 6 F at 1.98–2.06 Å
Ni ×1 at 0.2278 0.9687 0.5935; neighbours 6 F at 1.96–2.09 Å
Ni ×1 at 0.6900 0.4639 0.1006; neighbours 1 O at 1.97 Å, 5 F at 1.99–2.22 Å
O ×1 at 0.5591 0.1906 0.0465; neighbours 1 Li at 1.89 Å, 3 Ni at 1.92–1.97 Å
F ×1 at 0.4398 0.1352 0.6889; neighbours 2 Ni at 2.00 Å, 2 Li at 2.00–2.03 Å
F ×1 at 0.5296 0.6028 0.6625; neighbours 2 Li at 1.91–2.00 Å, 2 Ni at 1.98–2.04 Å
F ×1 at 0.0251 0.1011 0.1667; neighbours 1 Li at 1.93 Å, 3 Ni at 2.01–2.08 Å
F ×1 at 0.4132 0.7183 0.9540; neighbours 3 Ni at 2.00–2.13 Å, 1 Li at 2.35 Å
F ×1 at 0.9400 0.1942 0.4525; neighbours 2 Li at 1.91–2.36 Å, 2 Ni at 1.98–2.06 Å
F ×1 at 0.9244 0.6363 0.1910; neighbours 3 Ni at 2.03–2.09 Å, 1 Li at 2.14 Å
F ×1 at 0.9953 0.5483 0.9006; neighbours 1 Li at 1.97 Å, 3 Ni at 2.06–2.22 Å
F ×1 at 0.0541 0.6894 0.5573; neighbours 2 Li at 1.89–2.14 Å, 2 Ni at 1.99–2.09 Å
F ×1 at 0.9264 0.0633 0.7838; neighbours 3 Ni at 1.96–2.16 Å, 1 Li at 2.24 Å
F ×1 at 0.3997 0.5637 0.2980; neighbours 2 Ni at 1.99–2.04 Å, 2 Li at 2.01–2.22 Å
F ×1 at 0.5173 0.0212 0.4033; neighbours 2 Ni at 1.98–2.05 Å, 2 Li at 2.02–2.16 Å
Volume 205.7 Å³ per formula unit, formation energy -46.21 eV per formula unit

---

### CrSnSbO6
Space group P4_2nm (No. 102), 18 atoms in the conventional cell
Cell: a = 4.624 Å, c = 9.275 Å
Cr ×2 at 0.0000 0.0000 0.8330; neighbours 6 O at 1.98 Å
Sn ×2 at 0.0000 0.0000 0.5004; neighbours 6 O at 2.04 Å
Sb ×2 at 0.0000 0.0000 0.1670; neighbours 6 O at 1.97 Å
O ×4 at 0.6969 0.3031 0.8286; neighbours 1 Sb at 1.98 Å, 1 Cr at 1.98 Å, 1 Sn at 2.05 Å
O ×4 at 0.6886 0.3114 0.5009; neighbours 1 Sb at 1.97 Å, 1 Cr at 1.99 Å, 1 Sn at 2.04 Å
O ×4 at 0.6974 0.3026 0.1702; neighbours 1 Sb at 1.98 Å, 1 Cr at 1.99 Å, 1 Sn at 2.04 Å
Volume 99.2 Å³ per formula unit, formation energy -17.99 eV per formula unit

---

### HoZnSn
Space group P6_3/mmc (No. 194), 12 atoms in the conventional cell
Cell: a = 4.423 Å, c = 15.791 Å
Ho ×2 at 0.0000 0.0000 0.7500; neighbours 6 Zn at 2.93 Å, 6 Sn at 3.34 Å, 8 Ho at 3.95–4.42 Å
Ho ×2 at 0.0000 0.0000 0.5000; neighbours 6 Sn at 3.12 Å, 6 Zn at 3.59 Å, 8 Ho at 3.95–4.42 Å
Zn ×4 at 0.6667 0.3333 0.6595; neighbours 3 Sn at 2.65 Å, 1 Zn at 2.86 Å, 6 Ho at 2.93–3.59 Å
Sn ×4 at 0.6667 0.3333 0.1137; neighbours 3 Zn at 2.65 Å, 6 Ho at 3.12–3.34 Å
Volume 66.9 Å³ per formula unit, formation energy -2.07 eV per formula unit

---

### Bi2SeO5
Space group Aem2 (No. 39), 64 atoms in the conventional cell
Cell: a = 11.349 Å, b = 16.206 Å, c = 5.461 Å
Bi ×4 at 0.3772 0.2500 0.0295; neighbours 7 O at 2.14–2.88 Å
Bi ×4 at 0.1218 0.2500 0.4963; neighbours 5 O at 2.05–2.38 Å
Bi ×8 at 0.6104 0.0853 0.9895; neighbours 6 O at 2.17–2.74 Å
Se ×8 at 0.8595 0.0861 0.4821; neighbours 3 O at 1.69–1.71 Å
O ×8 at 0.8018 0.1562 0.2801; neighbours 1 Se at 1.71 Å, 2 Bi at 2.34–2.88 Å
O ×8 at 0.5153 0.1613 0.7139; neighbours 4 Bi at 2.14–2.74 Å
O ×4 at 0.2951 0.2500 0.3896; neighbours 2 Bi at 2.05–2.18 Å
O ×8 at 0.9218 0.1469 0.6987; neighbours 1 Se at 1.69 Å, 1 Bi at 2.38 Å
O ×8 at 0.7322 0.4454 0.6117; neighbours 1 Se at 1.69 Å, 2 Bi at 2.53–2.74 Å
O ×4 at 0.5000 0.0000 0.2850; neighbours 4 Bi at 2.17–2.47 Å
Volume 125.5 Å³ per formula unit, formation energy -9.33 eV per formula unit